Crystal structures (calculated, machine-learned potential, ±1.2 kcal/mol per atom)

### LaNdAl4
Space group F-43m (No. 216), 24 atoms in the conventional cell
Cell: a = 8.045 Å
La ×4 at 0.5000 0.5000 0.5000; neighbours 12 Al at 3.34 Å, 4 Nd at 3.48 Å
Nd ×4 at 0.7500 0.7500 0.2500; neighbours 12 Al at 3.33 Å, 4 La at 3.48 Å
Al ×16 at 0.6248 0.6248 0.8752; neighbours 6 Al at 2.84 Å, 3 Nd at 3.33 Å, 3 La at 3.34 Å
Volume 130.2 Å³ per formula unit, formation energy -76 kcal/mol

### LiFe2O3
Space group P2_1/m (No. 11), 12 atoms in the conventional cell
Cell: a = 5.166 Å, b = 2.967 Å, c = 7.265 Å, β = 90.01 °
Li ×2 at 0.2411 0.2500 0.0011; neighbours 6 O at 2.12–2.18 Å
Fe ×2 at 0.4144 0.7500 0.6853; neighbours 6 O at 1.95–2.15 Å
Fe ×2 at 0.9182 0.2500 0.6745; neighbours 6 O at 2.04–2.18 Å
O ×2 at 0.2641 0.2500 0.5016; neighbours 6 Fe at 2.14–2.18 Å
O ×2 at 0.9104 0.2500 0.1772; neighbours 3 Fe at 1.95–2.04 Å, 3 Li at 2.12 Å
O ×2 at 0.4234 0.7500 0.1790; neighbours 3 Fe at 1.97–2.06 Å, 3 Li at 2.17 Å
Volume 55.7 Å³ per formula unit, formation energy -243 kcal/mol

### Cs2NaVO4
Space group P2_1/m (No. 11), 16 atoms in the conventional cell
Cell: a = 6.012 Å, b = 6.117 Å, c = 8.262 Å, β = 93.04 °
Cs ×2 at 0.3021 0.7500 0.5117; neighbours 9 O at 3.02–3.87 Å
Cs ×2 at 0.1535 0.2500 0.1828; neighbours 10 O at 3.03–3.48 Å
Na ×2 at 0.6284 0.2500 0.9743; neighbours 5 O at 2.30–2.45 Å
V ×2 at 0.7938 0.7500 0.2429; neighbours 4 O at 1.71 Å
O ×4 at 0.6524 0.9772 0.1696; neighbours 1 V at 1.72 Å, 2 Na at 2.32–2.45 Å, 5 Cs at 3.12–3.87 Å
O ×2 at 0.9386 0.2500 0.8219; neighbours 1 V at 1.72 Å, 1 Na at 2.30 Å, 4 Cs at 3.04–3.19 Å
O ×2 at 0.1970 0.2500 0.5497; neighbours 1 V at 1.71 Å, 5 Cs at 3.02–3.14 Å
Volume 151.7 Å³ per formula unit, formation energy -435 kcal/mol

### Hf2OsPd
Space group Fm-3m (No. 225), 16 atoms in the conventional cell
Cell: a = 6.520 Å
Hf ×8 at 0.2500 0.7500 0.7500; neighbours 4 Pd at 2.82 Å, 4 Os at 2.82 Å, 6 Hf at 3.26 Å
Os ×4 at 0.5000 0.0000 0.0000; neighbours 8 Hf at 2.82 Å, 6 Pd at 3.26 Å
Pd ×4 at 0.5000 0.0000 0.5000; neighbours 8 Hf at 2.82 Å, 6 Os at 3.26 Å
Volume 69.3 Å³ per formula unit, formation energy -63 kcal/mol